Crystal structures (computed, from a machine-learned potential, ±0.05 eV/atom)

### W12H30C9PN3O40
Space group R-3 (No. 148), 570 atoms in the conventional cell
Cell: a = 17.584 Å, c = 23.565 Å
P ×6 at 0.3333 0.6667 0.3908
H ×18 at 0.3999 0.9538 0.2720
H ×18 at 0.4924 0.0821 0.3239
H ×18 at 0.5303 0.1402 0.2584
H ×18 at 0.4190 0.0976 0.2798
H ×18 at 0.3987 0.9406 0.1725
H ×18 at 0.3654 0.0174 0.1933
H ×18 at 0.4743 0.0555 0.1680
H ×18 at 0.5035 0.9239 0.2286
H ×18 at 0.5782 0.0391 0.2242
H ×18 at 0.5468 0.9869 0.2919
W ×18 at 0.4258 0.8047 0.5113
W ×18 at 0.3717 0.8847 0.3960
W ×18 at 0.1458 0.6945 0.3909
W ×18 at 0.2898 0.7502 0.2650
C ×18 at 0.4749 0.0872 0.2804
C ×18 at 0.4195 0.0043 0.1915
C ×18 at 0.5255 0.9871 0.2487
N ×18 at 0.4506 0.0040 0.2501
O ×18 at 0.3933 0.7603 0.4123
O ×6 at 0.3333 0.6667 0.3258
O ×18 at 0.2999 0.7299 0.5182
O ×18 at 0.2530 0.8031 0.4079
O ×18 at 0.3530 0.8415 0.3186
O ×18 at 0.1936 0.7092 0.3176
O ×18 at 0.3987 0.8857 0.4738
O ×18 at 0.4734 0.3410 0.1387
O ×18 at 0.4951 0.9229 0.3816
O ×18 at 0.3975 0.7653 0.2365
O ×18 at 0.7883 0.5155 0.2439
O ×18 at 0.3716 0.9807 0.3893
O ×18 at 0.4027 0.3925 0.0499
O ×18 at 0.2634 0.8017 0.2143
Volume 1051.7 Å³ per formula unit, formation energy -1.343 eV/atom

### W12H24C6PN3O40
Space group R-3m (No. 166), 516 atoms in the conventional cell
Cell: a = 16.352 Å, c = 25.232 Å
P ×6 at 0.3333 0.6667 0.4005
H ×18 at 0.5405 0.4595 0.3355
H ×36 at 0.5063 0.3845 0.2786
H ×18 at 0.4568 0.5432 0.1985
H ×36 at 0.4568 0.4341 0.1974
H ×36 at 0.4264 0.4730 0.2841
W ×18 at 0.4086 0.5914 0.5125
W ×36 at 0.3388 0.4515 0.4031
W ×18 at 0.2636 0.5272 0.2830
C ×18 at 0.5429 0.4571 0.2925
C ×18 at 0.4933 0.5067 0.2114
N ×18 at 0.4944 0.5056 0.2703
O ×18 at 0.3843 0.6157 0.4206
O ×6 at 0.3333 0.6667 0.3399
O ×18 at 0.2806 0.5612 0.5190
O ×18 at 0.2152 0.4304 0.4158
O ×36 at 0.3204 0.4819 0.3323
O ×36 at 0.6984 0.1403 0.1435
O ×18 at 0.4713 0.5287 0.3907
O ×18 at 0.3874 0.6126 0.2566
O ×18 at 0.0988 0.9012 0.9078
O ×36 at 0.6573 0.0080 0.0627
O ×18 at 0.2216 0.4433 0.2352
Volume 973.8 Å³ per formula unit, formation energy -1.476 eV/atom

### Zn2H10CP3N3O12
Space group P2_1 (No. 4), 62 atoms in the conventional cell
Cell: a = 5.102 Å, b = 7.796 Å, c = 16.426 Å, β = 90.11 °
Zn ×2 at 0.6986 0.0011 0.5788; neighbours 4 O at 1.92–1.95 Å
Zn ×2 at 0.7053 0.7713 0.9133; neighbours 4 O at 1.92–1.96 Å
P ×2 at 0.7895 0.3940 0.9985; neighbours 4 O at 1.50–1.58 Å
P ×2 at 0.9631 0.8778 0.7461; neighbours 4 O at 1.50–1.57 Å
P ×2 at 0.8063 0.3883 0.5143; neighbours 4 O at 1.51–1.57 Å
H ×2 at 0.8574 0.9725 0.3296; neighbours 1 N at 1.01 Å
H ×2 at 0.2246 0.9685 0.8391; neighbours 1 O at 0.99 Å
H ×2 at 0.8249 0.6606 0.5427; neighbours 1 O at 0.99 Å
H ×2 at 0.6770 0.2167 0.7303; neighbours 1 N at 1.01 Å
H ×2 at 0.1127 0.5435 0.8071; neighbours 1 N at 1.01 Å
H ×2 at 0.3909 0.3402 0.6366; neighbours 1 N at 1.01 Å
H ×2 at 0.6684 0.2828 0.8298; neighbours 1 N at 1.01 Å
H ×2 at 0.8114 0.1189 0.9645; neighbours 1 O at 0.99 Å
H ×2 at 0.2356 0.8249 0.6475; neighbours 1 O at 0.99 Å
H ×2 at 0.6418 0.9744 0.1272; neighbours 1 N at 1.01 Å
C ×2 at 0.6129 0.8852 0.2424; neighbours 3 N at 1.33 Å
N ×2 at 0.6112 0.3027 0.7715; neighbours 2 H at 1.01 Å, 1 C at 1.33 Å
N ×2 at 0.7328 0.9659 0.1817; neighbours 2 H at 1.01 Å, 1 C at 1.33 Å
N ×2 at 0.7184 0.8846 0.3166; neighbours 2 H at 1.01 Å, 1 C at 1.33 Å
O ×2 at 0.6765 0.5361 0.9475; neighbours 1 P at 1.50 Å, 1 Zn at 1.92 Å
O ×2 at 0.7822 0.5514 0.5700; neighbours 1 H at 0.99 Å, 1 P at 1.57 Å
O ×2 at 0.3554 0.8670 0.9210; neighbours 1 P at 1.53 Å, 1 Zn at 1.94 Å
O ×2 at 0.9187 0.9194 0.9836; neighbours 1 P at 1.53 Å, 1 Zn at 1.96 Å
O ×2 at 0.7764 0.9762 0.6928; neighbours 1 P at 1.50 Å, 1 Zn at 1.92 Å
O ×2 at 0.3424 0.9198 0.5652; neighbours 1 P at 1.53 Å, 1 Zn at 1.94 Å
O ×2 at 0.6929 0.2459 0.5653; neighbours 1 P at 1.51 Å, 1 Zn at 1.92 Å
O ×2 at 0.7491 0.2305 0.9435; neighbours 1 H at 0.99 Å, 1 P at 1.58 Å
O ×2 at 0.8755 0.5174 0.2069; neighbours 1 H at 0.99 Å, 1 P at 1.57 Å
O ×2 at 0.9048 0.8571 0.5064; neighbours 1 P at 1.53 Å, 1 Zn at 1.95 Å
O ×2 at 0.8419 0.7523 0.8048; neighbours 1 P at 1.51 Å, 1 Zn at 1.92 Å
O ×2 at 0.1546 0.7652 0.6944; neighbours 1 H at 0.99 Å, 1 P at 1.56 Å
Volume 326.7 Å³ per formula unit, formation energy -1.480 eV/atom

### ZnH13C2P2N6O8
Space group Pna2_1 (No. 33), 128 atoms in the conventional cell
Cell: a = 10.525 Å, b = 11.820 Å, c = 10.314 Å
Zn ×4 at 0.0196 0.1263 0.0177; neighbours 4 O at 1.93–1.96 Å
P ×4 at 0.2661 0.2580 0.0978; neighbours 4 O at 1.51–1.60 Å
P ×4 at 0.4937 0.4850 0.2743; neighbours 4 O at 1.49–1.61 Å
H ×4 at 0.1763 0.8225 0.2619; neighbours 1 N at 1.02 Å
H ×4 at 0.2904 0.7192 0.2883; neighbours 1 N at 1.01 Å
H ×4 at 0.2977 0.4611 0.2190; neighbours 1 O at 0.99 Å
H ×4 at 0.1478 0.4722 0.9990; neighbours 1 N at 1.02 Å
H ×4 at 0.3612 0.3886 0.5558; neighbours 1 N at 1.02 Å
H ×4 at 0.1212 0.1905 0.4573; neighbours 1 N at 1.02 Å
H ×4 at 0.1725 0.5370 0.3932; neighbours 1 N at 1.01 Å
H ×4 at 0.4812 0.1937 0.3074; neighbours 1 N at 1.01 Å
H ×4 at 0.3154 0.0840 0.3964; neighbours 1 N at 1.01 Å
H ×4 at 0.2958 0.3190 0.4234; neighbours 1 N at 1.01 Å
H ×4 at 0.0550 0.6143 0.4680; neighbours 1 N at 1.01 Å
H ×4 at 0.1079 0.1339 0.6095; neighbours 1 N at 1.01 Å
H ×4 at 0.1077 0.3848 0.2525; neighbours 1 N at 1.01 Å
C ×4 at 0.2338 0.2645 0.5988; neighbours 3 N at 1.33 Å
C ×4 at 0.4983 0.0367 0.3891; neighbours 3 N at 1.33 Å
N ×4 at 0.0789 0.5475 0.4116; neighbours 2 H at 1.01 Å, 1 C at 1.33 Å
N ×4 at 0.0356 0.3763 0.3171; neighbours 2 H at 1.01 Å, 1 C at 1.33 Å
N ×4 at 0.2954 0.3343 0.5194; neighbours 2 H at 1.01 Å, 1 C at 1.33 Å
N ×4 at 0.1506 0.1909 0.5514; neighbours 2 H at 1.01 Å, 1 C at 1.33 Å
N ×4 at 0.2556 0.2703 0.7256; neighbours 2 H at 1.01 Å, 1 C at 1.33 Å
N ×4 at 0.3820 0.0356 0.4393; neighbours 2 H at 1.01 Å, 1 C at 1.33 Å
O ×4 at 0.0283 0.9963 0.1308; neighbours 1 P at 1.54 Å, 1 Zn at 1.93 Å
O ×4 at 0.1867 0.1927 0.0014; neighbours 1 P at 1.51 Å, 1 Zn at 1.93 Å
O ×4 at 0.3432 0.5096 0.2825; neighbours 1 H at 0.99 Å, 1 P at 1.61 Å
O ×4 at 0.0202 0.1324 0.3205; neighbours 1 P at 1.49 Å
O ×4 at 0.2208 0.3779 0.1180; neighbours 1 P at 1.51 Å
O ×4 at 0.2706 0.1942 0.2347; neighbours 1 P at 1.60 Å
O ×4 at 0.4074 0.2481 0.0666; neighbours 1 P at 1.53 Å, 1 Zn at 1.96 Å
O ×4 at 0.5515 0.5816 0.3529; neighbours 1 P at 1.53 Å, 1 Zn at 1.93 Å
Volume 320.8 Å³ per formula unit, formation energy -0.940 eV/atom

### ZnH16C3P3NO12
Space group P2_1/c (No. 14), 144 atoms in the conventional cell
Cell: a = 9.129 Å, b = 15.900 Å, c = 9.626 Å, β = 114.95 °
Zn ×4 at 0.0417 0.2083 0.6707; neighbours 6 O at 2.04–2.15 Å
P ×4 at 0.6799 0.2814 0.4956; neighbours 3 O at 1.50–1.57 Å, 1 C at 1.82 Å
P ×4 at 0.0439 0.3841 0.8824; neighbours 3 O at 1.50–1.57 Å, 1 C at 1.83 Å
P ×4 at 0.4481 0.4669 0.7278; neighbours 3 O at 1.50–1.57 Å, 1 C at 1.83 Å
H ×4 at 0.5548 0.3241 0.6559; neighbours 1 C at 1.09 Å
H ×4 at 0.7098 0.5298 0.8030; neighbours 1 C at 1.09 Å
H ×4 at 0.9102 0.5082 0.7450; neighbours 1 C at 1.09 Å
H ×4 at 0.9139 0.4271 0.6206; neighbours 1 C at 1.09 Å
H ×4 at 0.7593 0.2992 0.7689; neighbours 1 C at 1.09 Å
H ×4 at 0.7289 0.4355 0.9036; neighbours 1 C at 1.09 Å
H ×4 at 0.6555 0.4528 0.5760; neighbours 1 N at 1.04 Å
H ×4 at 0.4257 0.6012 0.7466; neighbours 1 O at 1.00 Å
H ×4 at 0.2742 0.3160 0.6725; neighbours 1 O at 0.97 Å
H ×4 at 0.2823 0.1094 0.9212; neighbours 1 O at 0.98 Å
H ×4 at 0.9000 0.1669 0.8579; neighbours 1 O at 0.98 Å
H ×4 at 0.5324 0.1639 0.4325; neighbours 1 O at 0.99 Å
H ×4 at 0.2707 0.4201 0.8728; neighbours 1 O at 0.99 Å
H ×4 at 0.8172 0.1127 0.7113; neighbours 1 O at 0.97 Å
H ×4 at 0.3563 0.1677 0.8375; neighbours 1 O at 0.98 Å
H ×4 at 0.1977 0.2690 0.5111; neighbours 1 O at 0.97 Å
C ×4 at 0.6670 0.4652 0.7922; neighbours 2 H at 1.09 Å, 1 N at 1.50 Å, 1 P at 1.83 Å
C ×4 at 0.8924 0.4412 0.7212; neighbours 2 H at 1.09 Å, 1 N at 1.50 Å, 1 P at 1.83 Å
C ×4 at 0.6774 0.3313 0.6652; neighbours 2 H at 1.09 Å, 1 N at 1.49 Å, 1 P at 1.82 Å
N ×4 at 0.7180 0.4227 0.6811; neighbours 1 H at 1.04 Å, 3 C at 1.49 Å
O ×4 at 0.2559 0.1548 0.8462; neighbours 2 H at 0.98 Å, 1 Zn at 2.15 Å
O ×4 at 0.3982 0.3935 0.7983; neighbours 1 P at 1.51 Å
O ×4 at 0.0664 0.2984 0.8304; neighbours 1 P at 1.50 Å, 1 Zn at 2.04 Å
O ×4 at 0.0021 0.1129 0.5173; neighbours 1 P at 1.50 Å, 1 Zn at 2.04 Å
O ×4 at 0.8498 0.2795 0.5076; neighbours 1 P at 1.51 Å, 1 Zn at 2.12 Å
O ×4 at 0.3731 0.4692 0.5562; neighbours 1 P at 1.50 Å
O ×4 at 0.5575 0.3238 0.3558; neighbours 1 P at 1.50 Å
O ×4 at 0.4151 0.5490 0.7999; neighbours 1 H at 1.00 Å, 1 P at 1.57 Å
O ×4 at 0.6261 0.1905 0.5173; neighbours 1 H at 0.99 Å, 1 P at 1.57 Å
O ×4 at 0.1962 0.4405 0.9159; neighbours 1 H at 0.99 Å, 1 P at 1.57 Å
O ×4 at 0.9194 0.1375 0.7783; neighbours 2 H at 0.97 Å, 1 Zn at 2.13 Å
O ×4 at 0.2135 0.2671 0.6170; neighbours 2 H at 0.97 Å, 1 Zn at 2.07 Å
Volume 316.7 Å³ per formula unit, formation energy -1.184 eV/atom

### Zn3H20C4P4N2O12
Space group C2/c (No. 15), 180 atoms in the conventional cell
Cell: a = 15.722 Å, b = 8.325 Å, c = 15.906 Å, β = 110.96 °
Zn ×4 at 0.0000 0.8697 0.2500; neighbours 4 O at 1.92 Å
Zn ×8 at 0.3633 0.6406 0.4743; neighbours 4 O at 1.92–1.97 Å
P ×8 at 0.0224 0.1277 0.4011; neighbours 1 H at 1.40 Å, 3 O at 1.51–1.53 Å
P ×8 at 0.1562 0.6332 0.3641; neighbours 1 H at 1.40 Å, 3 O at 1.51–1.53 Å
H ×8 at 0.0488 0.2347 0.3471; neighbours 1 P at 1.40 Å
H ×8 at 0.1080 0.4886 0.3399; neighbours 1 P at 1.40 Å
H ×8 at 0.1409 0.8027 0.0799; neighbours 1 N at 1.03 Å
H ×8 at 0.1443 0.7689 0.1850; neighbours 1 N at 1.03 Å
H ×8 at 0.2736 0.6352 0.1070; neighbours 1 C at 1.09 Å
H ×8 at 0.2939 0.8028 0.1812; neighbours 1 C at 1.09 Å
H ×8 at 0.2774 0.6089 0.2200; neighbours 1 C at 1.09 Å
H ×8 at 0.1229 0.4895 0.1591; neighbours 1 C at 1.09 Å
H ×8 at 0.0326 0.6040 0.0815; neighbours 1 C at 1.09 Å
H ×8 at 0.1191 0.5191 0.0474; neighbours 1 C at 1.09 Å
C ×8 at 0.2584 0.6891 0.1623; neighbours 3 H at 1.09 Å, 1 N at 1.48 Å
C ×8 at 0.1044 0.5729 0.1029; neighbours 3 H at 1.09 Å, 1 N at 1.48 Å
N ×8 at 0.1593 0.7210 0.1323; neighbours 2 H at 1.03 Å, 2 C at 1.48 Å
O ×8 at 0.1110 0.0780 0.4761; neighbours 1 P at 1.53 Å, 1 Zn at 1.97 Å
O ×8 at 0.4597 0.7213 0.4361; neighbours 1 P at 1.51 Å, 1 Zn at 1.94 Å
O ×8 at 0.9751 0.9861 0.3431; neighbours 1 P at 1.52 Å, 1 Zn at 1.92 Å
O ×8 at 0.2532 0.5960 0.3722; neighbours 1 P at 1.52 Å, 1 Zn at 1.94 Å
O ×8 at 0.1456 0.6831 0.4511; neighbours 1 P at 1.51 Å, 1 Zn at 1.92 Å
O ×8 at 0.1122 0.7485 0.2861; neighbours 1 P at 1.53 Å, 1 Zn at 1.93 Å
Volume 486.0 Å³ per formula unit, formation energy -1.080 eV/atom

### Zn4H10C2P3NO13
Space group P2_1/c (No. 14), 132 atoms in the conventional cell
Cell: a = 5.208 Å, b = 15.131 Å, c = 18.020 Å, β = 106.07 °
Zn ×4 at 0.7547 0.4042 0.9571; neighbours 4 O at 1.92–2.01 Å
Zn ×4 at 0.5981 0.2558 0.6867; neighbours 4 O at 1.92–1.97 Å
Zn ×4 at 0.6905 0.0969 0.9917; neighbours 4 O at 1.91–2.00 Å
Zn ×4 at 0.1428 0.2303 0.9487; neighbours 4 O at 1.92–1.97 Å
P ×4 at 0.5630 0.2400 0.8574; neighbours 4 O at 1.52–1.57 Å
P ×4 at 0.6602 0.6154 0.9425; neighbours 4 O at 1.52–1.56 Å
P ×4 at 0.3103 0.4092 0.5859; neighbours 4 O at 1.51–1.58 Å
H ×4 at 0.3095 0.0270 0.6863; neighbours 1 N at 1.03 Å
H ×4 at 0.4282 0.0839 0.7679; neighbours 1 N at 1.03 Å
H ×4 at 0.4429 0.9729 0.7695; neighbours 1 N at 1.03 Å
H ×4 at 0.0780 0.2130 0.6652; neighbours 1 O at 0.98 Å
H ×4 at 0.0863 0.2271 0.7537; neighbours 1 O at 0.98 Å
H ×4 at 0.9650 0.0801 0.7519; neighbours 1 C at 1.09 Å
H ×4 at 0.1036 0.9971 0.8205; neighbours 1 C at 1.09 Å
H ×4 at 0.7390 0.9237 0.7241; neighbours 1 C at 1.08 Å
H ×4 at 0.8393 0.9719 0.6471; neighbours 1 C at 1.09 Å
H ×4 at 0.0344 0.8891 0.7051; neighbours 1 C at 1.09 Å
C ×4 at 0.0649 0.0163 0.7602; neighbours 2 H at 1.09 Å, 1 N at 1.49 Å, 1 C at 1.51 Å
C ×4 at 0.9092 0.9466 0.7059; neighbours 3 H at 1.08 Å, 1 C at 1.51 Å
N ×4 at 0.3307 0.0269 0.7450; neighbours 3 H at 1.03 Å, 1 C at 1.49 Å
O ×4 at 0.6213 0.3383 0.8619; neighbours 1 P at 1.52 Å, 1 Zn at 1.94 Å
O ×4 at 0.7429 0.5242 0.9213; neighbours 1 P at 1.53 Å, 1 Zn at 1.92 Å
O ×4 at 0.3867 0.6178 0.9570; neighbours 1 P at 1.52 Å, 1 Zn at 1.92 Å
O ×4 at 0.8755 0.6471 0.0166; neighbours 1 P at 1.56 Å, 2 Zn at 1.97–2.01 Å
O ×4 at 0.5991 0.1996 0.7836; neighbours 1 P at 1.52 Å, 1 Zn at 1.94 Å
O ×4 at 0.4620 0.3736 0.6655; neighbours 1 P at 1.53 Å, 1 Zn at 1.92 Å
O ×4 at 0.6682 0.6785 0.8768; neighbours 1 P at 1.53 Å, 1 Zn at 1.93 Å
O ×4 at 0.4210 0.5012 0.5787; neighbours 1 P at 1.53 Å, 1 Zn at 1.91 Å
O ×4 at 0.3815 0.3507 0.5220; neighbours 1 P at 1.58 Å, 2 Zn at 1.97–2.00 Å
O ×4 at 0.0114 0.4073 0.5746; neighbours 1 P at 1.51 Å, 1 Zn at 1.91 Å
O ×4 at 0.7670 0.1951 0.9279; neighbours 1 P at 1.57 Å, 2 Zn at 1.96–1.99 Å
O ×4 at 0.2779 0.2183 0.8601; neighbours 1 P at 1.54 Å, 1 Zn at 1.92 Å
O ×4 at 0.9833 0.2378 0.7004; neighbours 2 H at 0.98 Å, 1 Zn at 1.97 Å
Volume 341.1 Å³ per formula unit, formation energy -1.539 eV/atom

### Zn3H24C6P4N2O12
Space group C2/c (No. 15), 204 atoms in the conventional cell
Cell: a = 16.014 Å, b = 8.255 Å, c = 16.795 Å, β = 112.39 °
Zn ×4 at 0.0000 0.3390 0.2500; neighbours 4 O at 1.93 Å
Zn ×8 at 0.8657 0.3787 0.9803; neighbours 4 O at 1.92–1.97 Å
P ×8 at 0.0004 0.6057 0.1219; neighbours 1 H at 1.40 Å, 3 O at 1.52 Å
P ×8 at 0.8489 0.1026 0.1109; neighbours 1 H at 1.40 Å, 3 O at 1.51–1.53 Å
H ×8 at 0.8948 0.9544 0.1272; neighbours 1 P at 1.40 Å
H ×8 at 0.9840 0.7264 0.1728; neighbours 1 P at 1.40 Å
H ×8 at 0.8371 0.0384 0.9396; neighbours 1 N at 1.04 Å
H ×8 at 0.7720 0.9627 0.7538; neighbours 1 C at 1.09 Å
H ×8 at 0.7137 0.0826 0.8046; neighbours 1 C at 1.09 Å
H ×8 at 0.8196 0.1496 0.8048; neighbours 1 C at 1.09 Å
H ×8 at 0.9112 0.8212 0.8443; neighbours 1 C at 1.09 Å
H ×8 at 0.9563 0.0133 0.8904; neighbours 1 C at 1.09 Å
H ×8 at 0.9538 0.8479 0.9580; neighbours 1 C at 1.09 Å
H ×8 at 0.8138 0.7592 0.9608; neighbours 1 C at 1.09 Å
H ×8 at 0.7110 0.8618 0.8989; neighbours 1 C at 1.09 Å
H ×8 at 0.7661 0.7334 0.8479; neighbours 1 C at 1.09 Å
C ×8 at 0.7796 0.0444 0.8069; neighbours 3 H at 1.09 Å, 1 N at 1.48 Å
C ×8 at 0.9194 0.9064 0.8960; neighbours 3 H at 1.09 Å, 1 N at 1.48 Å
C ×8 at 0.7756 0.8186 0.9000; neighbours 3 H at 1.09 Å, 1 N at 1.48 Å
N ×8 at 0.8283 0.9586 0.8893; neighbours 1 H at 1.04 Å, 3 C at 1.48 Å
O ×8 at 0.8564 0.1647 0.0280; neighbours 1 P at 1.53 Å, 1 Zn at 1.97 Å
O ×8 at 0.8949 0.2107 0.1876; neighbours 1 P at 1.51 Å, 1 Zn at 1.93 Å
O ×8 at 0.9069 0.5595 0.0577; neighbours 1 P at 1.52 Å, 1 Zn at 1.92 Å
O ×8 at 0.0486 0.4674 0.1812; neighbours 1 P at 1.52 Å, 1 Zn at 1.94 Å
O ×8 at 0.9413 0.3126 0.9194; neighbours 1 P at 1.52 Å, 1 Zn at 1.94 Å
O ×8 at 0.7469 0.4374 0.8997; neighbours 1 P at 1.51 Å, 1 Zn at 1.93 Å
Volume 513.2 Å³ per formula unit, formation energy -0.962 eV/atom